## Relaxed crystal structures (calculated, ±0.7 kcal/mol per atom)

ZnTe2
Space group P-3m1 (No. 164), 3 atoms in the conventional cell
Cell: a = 4.102 Å, c = 5.218 Å
Zn ×1 at 0.0000 0.0000 0.0000; neighbours 6 Te at 2.79 Å
Te ×2 at 0.3333 0.6667 0.2841; neighbours 3 Zn at 2.79 Å, 3 Te at 3.27 Å
Volume 76.0 Å³ per formula unit, formation energy -9 kcal/mol
Same arrangement of atoms: PtBi2

Zr2Te
Space group Pnma (No. 62), 36 atoms in the conventional cell
Cell: a = 19.931 Å, b = 3.815 Å, c = 10.613 Å
Zr ×4 at 0.9843 0.7500 0.6094; neighbours 2 Te at 2.92–3.00 Å, 12 Zr at 3.07–3.81 Å
Zr ×4 at 0.6473 0.7500 0.0781; neighbours 4 Te at 2.89–2.93 Å, 12 Zr at 3.17–3.98 Å
Zr ×4 at 0.5337 0.7500 0.3865; neighbours 5 Te at 2.89–3.01 Å, 11 Zr at 3.35–3.98 Å
Zr ×4 at 0.3949 0.7500 0.1474; neighbours 3 Te at 2.86–2.94 Å, 11 Zr at 3.10–3.81 Å
Zr ×4 at 0.3417 0.7500 0.4579; neighbours 5 Te at 2.83–2.90 Å, 10 Zr at 3.19–3.90 Å
Zr ×4 at 0.2253 0.7500 0.7529; neighbours 5 Te at 2.89–3.18 Å, 10 Zr at 3.19–3.90 Å
Te ×4 at 0.7596 0.7500 0.4618; neighbours 8 Zr at 2.90–3.10 Å
Te ×4 at 0.8693 0.7500 0.7805; neighbours 7 Zr at 2.83–2.94 Å
Te ×4 at 0.5723 0.7500 0.6609; neighbours 9 Zr at 2.86–3.18 Å
Volume 67.2 Å³ per formula unit, formation energy -55 kcal/mol

ZrTe
Space group P6_3/mmc (No. 194), 4 atoms in the conventional cell
Cell: a = 3.713 Å, c = 7.978 Å
Zr ×2 at 0.3333 0.6667 0.2500; neighbours 6 Te at 2.93 Å, 6 Zr at 3.71 Å
Te ×2 at 0.0000 0.0000 0.0000; neighbours 6 Zr at 2.93 Å
Volume 47.6 Å³ per formula unit, formation energy -37 kcal/mol
Same arrangement of atoms: TiTe, NiBi

ZrTe
Space group Pnma (No. 62), 8 atoms in the conventional cell
Cell: a = 7.359 Å, b = 3.746 Å, c = 6.947 Å
Zr ×4 at 0.4913 0.2500 0.8110; neighbours 6 Te at 2.87–3.04 Å, 6 Zr at 3.23–3.78 Å
Te ×4 at 0.2068 0.7500 0.9273; neighbours 6 Zr at 2.87–3.04 Å
Volume 47.9 Å³ per formula unit, formation energy -49 kcal/mol

---

## Relaxed crystal structures (±3 kJ/mol per atom)

Zr5Te6
Space group P-3m1 (No. 164), 33 atoms in the conventional cell
Cell: a = 11.635 Å, c = 7.091 Å
Zr ×6 at 0.0000 0.3605 0.5000; neighbours 6 Te at 2.89–2.97 Å, 7 Zr at 3.25–4.19 Å
Zr ×6 at 0.2990 0.2990 0.0000; neighbours 6 Te at 2.83–3.01 Å, 5 Zr at 3.48–3.62 Å
Zr ×2 at 0.3333 0.6667 0.5096; neighbours 6 Te at 2.88–2.95 Å, 6 Zr at 3.73 Å
Zr ×1 at 0.0000 0.0000 0.0000; neighbours 6 Te at 2.97 Å, 6 Zr at 3.48 Å
Te ×6 at 0.2251 0.7749 0.2433; neighbours 5 Zr at 2.88–2.92 Å
Te ×6 at 0.1186 0.5593 0.7915; neighbours 5 Zr at 2.89–3.01 Å
Te ×6 at 0.1061 0.2121 0.7094; neighbours 5 Zr at 2.83–2.97 Å
Volume 277.1 Å³ per formula unit, formation energy -1143 kJ/mol

ZrTe5
Space group Cmcm (No. 63), 24 atoms in the conventional cell
Cell: a = 3.957 Å, b = 14.474 Å, c = 13.693 Å
Zr ×4 at 0.5000 0.3152 0.2500; neighbours 8 Te at 2.94–2.97 Å, 2 Zr at 3.96 Å
Te ×4 at 0.0000 0.1625 0.2500; neighbours 2 Zr at 2.97 Å, 4 Te at 3.29 Å
Te ×8 at 0.0000 0.4319 0.3502; neighbours 1 Te at 2.74 Å, 2 Zr at 2.94 Å
Te ×8 at 0.5000 0.2097 0.0646; neighbours 4 Te at 2.90–3.29 Å, 1 Zr at 2.96 Å
Volume 196.0 Å³ per formula unit, formation energy -330 kJ/mol

Zr3Te
Space group I-4 (No. 82), 32 atoms in the conventional cell
Cell: a = 11.303 Å, c = 5.612 Å
Zr ×8 at 0.8959 0.9187 0.2853; neighbours 2 Te at 2.88–3.01 Å, 12 Zr at 2.99–3.84 Å
Zr ×8 at 0.4789 0.1412 0.0224; neighbours 4 Te at 2.90–2.93 Å, 11 Zr at 3.18–4.12 Å
Zr ×8 at 0.7825 0.8147 0.7380; neighbours 3 Te at 2.88–3.07 Å, 11 Zr at 3.08–4.12 Å
Te ×8 at 0.4662 0.2111 0.5244; neighbours 9 Zr at 2.88–3.07 Å
Volume 89.6 Å³ per formula unit, formation energy -241 kJ/mol

Zr3Te2
Space group R32 (No. 155), 15 atoms in the conventional cell
Cell: a = 6.037 Å, c = 12.069 Å
Zr ×9 at 0.0000 0.6455 0.0000; neighbours 4 Te at 2.87 Å, 8 Zr at 3.38–4.03 Å
Te ×6 at 0.6667 0.3333 0.1744; neighbours 6 Zr at 2.87 Å
Volume 127.0 Å³ per formula unit, formation energy -225 kJ/mol

ZrTe2
Space group P-3m1 (No. 164), 3 atoms in the conventional cell
Cell: a = 3.930 Å, c = 6.617 Å
Zr ×1 at 0.0000 0.0000 0.0000; neighbours 6 Te at 2.89 Å, 6 Zr at 3.93 Å
Te ×2 at 0.6667 0.3333 0.7305; neighbours 3 Zr at 2.89 Å
Volume 88.5 Å³ per formula unit, formation energy -297 kJ/mol

Zr5Te4
Space group I4/m (No. 87), 18 atoms in the conventional cell
Cell: a = 10.724 Å, c = 3.831 Å
Zr ×2 at 0.0000 0.0000 0.0000; neighbours 4 Te at 3.08 Å, 10 Zr at 3.15–3.83 Å
Zr ×8 at 0.6330 0.6911 0.0000; neighbours 5 Te at 2.91 Å, 8 Zr at 3.15–3.83 Å
Te ×8 at 0.7176 0.9492 0.0000; neighbours 6 Zr at 2.91–3.08 Å
Volume 220.3 Å³ per formula unit, formation energy -866 kJ/mol